# Relaxed crystal structure (computed, ±0.03 eV per atom)

TbGdP2O8
Space group I-4m2 (No. 119), 24 atoms in the conventional cell
Cell: a = 6.935 Å, c = 6.063 Å
Tb ×2 at 0.0000 0.5000 0.2500; neighbours 8 O at 2.33–2.40 Å
Gd ×2 at 0.0000 0.0000 0.5000; neighbours 8 O at 2.33–2.41 Å
P ×2 at 0.5000 0.0000 0.2500; neighbours 4 O at 1.54 Å
P ×2 at 0.5000 0.5000 0.5000; neighbours 4 O at 1.54 Å
O ×8 at 0.6733 0.0000 0.4079; neighbours 1 P at 1.54 Å, 1 Gd at 2.33 Å, 1 Tb at 2.40 Å
O ×8 at 0.5000 0.3258 0.6569; neighbours 1 P at 1.54 Å, 1 Tb at 2.33 Å, 1 Gd at 2.41 Å
Volume 145.8 Å³ per formula unit, formation energy -40.54 eV per formula unit
Same arrangement of atoms: CaZrV2O8, YBiV2O8

# Relaxed crystal structures

ZnGdPO
Space group R-3m (No. 166), 24 atoms in the conventional cell
Cell: a = 3.905 Å, c = 30.403 Å
Gd ×6 at 0.0000 0.0000 0.3804
Zn ×6 at 0.3333 0.6667 0.4704
P ×6 at 0.6667 0.3333 0.4456
O ×6 at 0.3333 0.6667 0.3615
Volume 66.9 Å³ per formula unit, formation energy -8.29 eV per formula unit
Same arrangement of atoms: ZnYPO, ZnNdPO, ZnDyPO, ZnSmPO

PdGd4O7
Space group P-1 (No. 2), 24 atoms in the conventional cell
Cell: a = 6.754 Å, b = 7.090 Å, c = 7.782 Å, α = 68.68 °, β = 71.52 °, γ = 84.24 °
Gd ×2 at 0.7896 0.3752 0.2147
Gd ×2 at 0.3645 0.1414 0.1454
Gd ×2 at 0.2082 0.6044 0.2674
Gd ×2 at 0.3340 0.1725 0.6203
Pd ×1 at 0.0000 0.0000 0.0000
Pd ×1 at 0.0000 0.0000 0.5000
O ×2 at 0.6995 0.0730 0.5061
O ×2 at 0.1508 0.4115 0.0971
O ×2 at 0.5091 0.7912 0.1749
O ×2 at 0.4368 0.3438 0.2976
O ×2 at 0.0544 0.9285 0.2591
O ×2 at 0.7362 0.1459 0.0854
O ×2 at 0.1573 0.4634 0.5990
Volume 164.6 Å³ per formula unit, formation energy -39.49 eV per formula unit

ZnGd2PtO6
Space group P2_1/c (No. 14), 20 atoms in the conventional cell
Cell: a = 5.344 Å, b = 5.742 Å, c = 9.312 Å, β = 124.80 °
Gd ×4 at 0.2288 0.4248 0.2504
Zn ×2 at 0.5000 0.0000 0.5000
Pt ×2 at 0.0000 0.0000 0.0000
O ×4 at 0.3641 0.0427 0.2472
O ×4 at 0.8784 0.6994 0.0585
O ×4 at 0.7472 0.1895 0.0561
Volume 117.3 Å³ per formula unit, formation energy -25.17 eV per formula unit

RbGdO3
Space group Pm-3m (No. 221), 5 atoms in the conventional cell
Cell: a = 4.511 Å
Rb ×1 at 0.0000 0.0000 0.0000
Gd ×1 at 0.5000 0.5000 0.5000
O ×3 at 0.5000 0.5000 0.0000
Volume 91.8 Å³ per formula unit, formation energy -9.71 eV per formula unit
Same arrangement of atoms: KMgH3, AgSrO3, YbTcO3, RbUO3

RbGdO2
Space group R-3m (No. 166), 12 atoms in the conventional cell
Cell: a = 3.528 Å, c = 19.419 Å
Rb ×3 at 0.6667 0.3333 0.3333
Gd ×3 at 0.3333 0.6667 0.1667
O ×6 at 0.6667 0.3333 0.1071
Volume 69.8 Å³ per formula unit, formation energy -11.80 eV per formula unit
Same arrangement of atoms: Ca2NCl

RbGdS2O9
Space group P2_1/c (No. 14), 52 atoms in the conventional cell
Cell: a = 9.855 Å, b = 8.919 Å, c = 10.271 Å, β = 118.06 °
Rb ×4 at 0.7615 0.7268 0.2729
Gd ×4 at 0.2560 0.6413 0.0119
S ×4 at 0.0573 0.8636 0.6683
S ×4 at 0.4593 0.8321 0.3617
O ×4 at 0.5273 0.2534 0.0060
O ×4 at 0.0842 0.7785 0.8007
O ×4 at 0.4430 0.7252 0.2470
O ×4 at 0.3214 0.5722 0.8117
O ×4 at 0.2533 0.9408 0.0322
O ×4 at 0.0467 0.7621 0.5497
O ×4 at 0.1862 0.9652 0.6976
O ×4 at 0.9127 0.9463 0.6200
O ×4 at 0.4022 0.4221 0.1003
Volume 199.1 Å³ per formula unit, formation energy -25.85 eV per formula unit